Crystal structures (calculated, machine-learned potential, ±0.03 eV per atom)

Na2ZnSe2
Space group P2_1/c (No. 14), 20 atoms in the conventional cell
Cell: a = 9.111 Å, b = 7.324 Å, c = 7.101 Å, β = 93.36 °
Na ×4 at 0.1795 0.8214 0.5463
Na ×4 at 0.5552 0.7349 0.5117
Zn ×4 at 0.8728 0.9076 0.8440
Se ×4 at 0.0949 0.3938 0.3015
Se ×4 at 0.6422 0.4553 0.2449
Volume 118.3 Å³ per formula unit, formation energy −5.67 eV per formula unit

---

MgFeVMo3O14
Space group P2_1 (No. 4), 40 atoms in the conventional cell
Cell: a = 8.262 Å, b = 8.964 Å, c = 8.536 Å, β = 112.38 °
Mg ×2 at 0.2520 0.9971 0.0720
V ×2 at 0.6177 0.1413 0.4066
Fe ×2 at 0.7387 0.5011 0.5608
Mo ×2 at 0.5459 0.1209 0.8607
Mo ×2 at 0.1159 0.3584 0.9033
Mo ×2 at 0.0512 0.3823 0.3587
O ×2 at 0.7378 0.9928 0.9372
O ×2 at 0.6163 0.3028 0.8982
O ×2 at 0.6960 0.1630 0.2619
O ×2 at 0.5966 0.5781 0.0428
O ×2 at 0.6274 0.3074 0.5059
O ×2 at 0.5613 0.5915 0.3569
O ×2 at 0.5977 0.5713 0.6893
O ×2 at 0.2029 0.3248 0.7566
O ×2 at 0.1125 0.1919 0.0030
O ×2 at 0.0505 0.9107 0.8593
O ×2 at 0.2386 0.5067 0.4356
O ×2 at 0.1021 0.9286 0.2068
O ×2 at 0.1227 0.1969 0.3968
O ×2 at 0.0950 0.9322 0.5462
Volume 292.3 Å³ per formula unit, formation energy −42.24 eV per formula unit

---

RhPtN5Br6Cl
Space group P1 (No. 1), 56 atoms in the conventional cell
Cell: a = 8.922 Å, b = 10.804 Å, c = 14.071 Å, α = 84.65 °, β = 84.39 °, γ = 84.91 °
Pt ×1 at 0.6387 0.2373 0.9421
Pt ×1 at 0.1612 0.7526 0.0762
Pt ×1 at 0.6774 0.4128 0.2992
Pt ×1 at 0.1931 0.6824 0.6058
Rh ×1 at 0.8381 0.8423 0.9773
Rh ×1 at 0.2814 0.1442 0.0143
Rh ×1 at 0.7310 0.7321 0.5067
Rh ×1 at 0.2934 0.2688 0.4732
Br ×1 at 0.6423 0.0528 0.8495
Br ×1 at 0.1137 0.9370 0.1717
Br ×1 at 0.4480 0.9596 0.1940
Br ×1 at 0.9739 0.1055 0.8540
Br ×1 at 0.7806 0.1092 0.0710
Br ×1 at 0.3780 0.8559 0.9736
Br ×1 at 0.7449 0.6139 0.8460
Br ×1 at 0.1087 0.3642 0.1316
Br ×1 at 0.2074 0.5683 0.9828
Br ×1 at 0.7006 0.4232 0.0160
Br ×1 at 0.5637 0.3655 0.8010
Br ×1 at 0.0782 0.6339 0.2215
Br ×1 at 0.6272 0.2216 0.5364
Br ×1 at 0.2676 0.8382 0.4741
Br ×1 at 0.7430 0.8620 0.2943
Br ×1 at 0.2847 0.1902 0.6926
Br ×1 at 0.5191 0.6028 0.2944
Br ×1 at 0.1274 0.5182 0.7313
Br ×1 at 0.4596 0.6108 0.6301
Br ×1 at 0.8469 0.2257 0.2979
Br ×1 at 0.8368 0.4705 0.4180
Br ×1 at 0.2020 0.5500 0.4662
Br ×1 at 0.5166 0.3248 0.2029
Br ×1 at 0.2002 0.8256 0.7287
N ×1 at 0.8442 0.9757 0.8576
N ×1 at 0.2716 0.0446 0.1505
N ×1 at 0.8428 0.4862 0.9184
N ×1 at 0.2755 0.4402 0.0705
N ×1 at 0.7229 0.7718 0.8808
N ×1 at 0.0893 0.2184 0.0808
N ×1 at 0.4597 0.1869 0.0325
N ×1 at 0.0344 0.8324 0.9735
N ×1 at 0.7534 0.9415 0.0752
N ×1 at 0.2969 0.0146 0.9321
N ×1 at 0.6018 0.8687 0.6172
N ×1 at 0.9487 0.0840 0.5922
N ×1 at 0.5434 0.9395 0.6616
N ×1 at 0.9445 0.0416 0.5246
N ×1 at 0.5945 0.6069 0.5196
N ×1 at 0.1517 0.3896 0.5168
N ×1 at 0.4764 0.3252 0.4855
N ×1 at 0.8515 0.6423 0.4114
N ×1 at 0.6789 0.8634 0.4215
N ×1 at 0.2761 0.1461 0.5723
Cl ×1 at 0.7736 0.6789 0.0913
Cl ×1 at 0.2155 0.2816 0.8838
Cl ×1 at 0.9293 0.7491 0.6066
Cl ×1 at 0.2379 0.1691 0.3494
Volume 334.9 Å³ per formula unit, formation energy 11.82 eV per formula unit

---

NaTmGeO4
Space group Pnma (No. 62), 28 atoms in the conventional cell
Cell: a = 11.273 Å, b = 6.393 Å, c = 5.229 Å
Na ×4 at 0.0000 0.5000 0.0000
Tm ×4 at 0.2227 0.2500 0.4972
Ge ×4 at 0.9023 0.2500 0.4456
O ×4 at 0.0462 0.2500 0.3263
O ×8 at 0.1745 0.5419 0.7087
O ×4 at 0.3898 0.2500 0.7263
Volume 94.2 Å³ per formula unit, formation energy −19.74 eV per formula unit

* * *

Crystal structure (±3 kJ/mol per atom)

### SbP2O7
Space group P-1 (No. 2), 40 atoms in the conventional cell
Cell: a = 7.108 Å, b = 8.229 Å, c = 9.610 Å, α = 87.15 °, β = 71.43 °, γ = 85.75 °
Sb ×2 at 0.4205 0.4890 0.2456
Sb ×2 at 0.0046 0.0227 0.7515
P ×2 at 0.8408 0.6940 0.9140
P ×2 at 0.7903 0.2069 0.0569
P ×2 at 0.6492 0.7109 0.4356
P ×2 at 0.7603 0.1924 0.5405
O ×2 at 0.7141 0.6606 0.0639
O ×2 at 0.5827 0.2770 0.1090
O ×2 at 0.1716 0.9433 0.3678
O ×2 at 0.1463 0.8452 0.6225
O ×2 at 0.1650 0.4122 0.2090
O ×2 at 0.0734 0.6740 0.9042
O ×2 at 0.8625 0.1918 0.8880
O ×2 at 0.2072 0.6403 0.4244
O ×2 at 0.6488 0.5580 0.3618
O ×2 at 0.1865 0.1231 0.1320
O ×2 at 0.8201 0.0383 0.1296
O ×2 at 0.8289 0.8147 0.3655
O ×2 at 0.4687 0.8351 0.4222
O ×2 at 0.6268 0.6935 0.5984
Volume 132.8 Å³ per formula unit, formation energy -2070 kJ/mol